Crystal structures (calculated, machine-learned potential, ±1.2 kcal/mol per atom)

NaMg14La
Space group Amm2 (No. 38), 32 atoms in the conventional cell
Cell: a = 10.480 Å, b = 6.521 Å, c = 11.520 Å
Na ×2 at 0.5000 0.0000 0.6659
La ×2 at 0.5000 0.5000 0.6677
Mg ×2 at 0.0000 0.5000 0.6680
Mg ×2 at 0.0000 0.0000 0.6687
Mg ×4 at 0.5000 0.7600 0.4216
Mg ×4 at 0.0000 0.7483 0.4154
Mg ×8 at 0.2385 0.7496 0.5801
Mg ×4 at 0.2431 0.0000 0.3334
Mg ×4 at 0.2549 0.5000 0.3340
Volume 393.7 Å³ per formula unit, formation energy 17 kcal/mol

Ce2Ti2SiO9
Space group C2/m (No. 12), 56 atoms in the conventional cell
Cell: a = 16.879 Å, b = 5.698 Å, c = 7.541 Å, β = 111.26 °
Ce ×4 at 0.8955 0.0000 0.3049
Ce ×4 at 0.7887 0.0000 0.6958
Ti ×4 at 0.5829 0.0000 0.4530
Ti ×4 at 0.5000 0.2582 0.0000
Si ×4 at 0.6625 0.0000 0.9808
O ×4 at 0.9733 0.5000 0.8138
O ×8 at 0.6615 0.2416 0.4828
O ×4 at 0.8469 0.5000 0.2391
O ×4 at 0.5238 0.5000 0.1814
O ×8 at 0.6184 0.7545 0.0154
O ×4 at 0.5000 0.2248 0.5000
O ×4 at 0.7568 0.0000 0.1308
Volume 169.0 Å³ per formula unit, formation energy -1146 kcal/mol

TcNiAl2
Space group P4/mmm (No. 123), 4 atoms in the conventional cell
Cell: a = 4.064 Å, c = 3.132 Å
Al ×2 at 0.0000 0.5000 0.5000
Tc ×1 at 0.5000 0.5000 0.0000
Ni ×1 at 0.0000 0.0000 0.0000
Volume 51.7 Å³ per formula unit, formation energy -50 kcal/mol

FeH9N3F3
Space group P2_1/c (No. 14), 64 atoms in the conventional cell
Cell: a = 7.324 Å, b = 9.511 Å, c = 10.499 Å, β = 132.30 °
Fe ×4 at 0.2701 0.2487 0.6438
H ×4 at 0.7271 0.2052 0.7614
H ×4 at 0.5240 0.1701 0.5539
H ×4 at 0.5754 0.0539 0.6884
H ×4 at 0.2607 0.0885 0.8510
H ×4 at 0.4490 0.0153 0.8375
H ×4 at 0.1522 0.9946 0.6811
H ×4 at 0.0115 0.3195 0.7326
H ×4 at 0.8219 0.2516 0.5369
H ×4 at 0.9121 0.4153 0.5667
N ×4 at 0.5601 0.1595 0.6659
N ×4 at 0.2840 0.0665 0.7676
N ×4 at 0.9702 0.3167 0.6183
F ×4 at 0.5022 0.3385 0.8631
F ×4 at 0.2565 0.4158 0.5351
F ×4 at 0.0351 0.1642 0.4214
Volume 135.2 Å³ per formula unit, formation energy -352 kcal/mol

MgV2O4
Space group P3 (No. 143), 42 atoms in the conventional cell
Cell: a = 5.930 Å, c = 14.565 Å
Mg ×1 at 0.6667 0.3333 0.0449
Mg ×1 at 0.3333 0.6667 0.3754
Mg ×1 at 0.3333 0.6667 0.0022
Mg ×1 at 0.0000 0.0000 0.7076
Mg ×1 at 0.6667 0.3333 0.2905
Mg ×1 at 0.3333 0.6667 0.6253
V ×3 at 0.1684 0.8316 0.1668
V ×3 at 0.8330 0.1665 0.4997
V ×1 at 0.0000 0.0000 0.3334
V ×3 at 0.5011 0.4985 0.8329
V ×1 at 0.6667 0.3333 0.6657
V ×1 at 0.0000 0.0000 0.9576
O ×3 at 0.0240 0.5123 0.0908
O ×1 at 0.3333 0.6667 0.2425
O ×3 at 0.8478 0.1524 0.2462
O ×3 at 0.6936 0.8492 0.4202
O ×1 at 0.0000 0.0000 0.0875
O ×1 at 0.0000 0.0000 0.5732
O ×3 at 0.5162 0.4901 0.5800
O ×3 at 0.3600 0.1855 0.7528
O ×1 at 0.6667 0.3333 0.4262
O ×1 at 0.6667 0.3333 0.9074
O ×3 at 0.1799 0.8302 0.9124
O ×1 at 0.3333 0.6667 0.7610
Volume 73.9 Å³ per formula unit, formation energy -441 kcal/mol

Na9V14O35
Space group Pc (No. 7), 116 atoms in the conventional cell
Cell: a = 15.140 Å, b = 4.982 Å, c = 20.718 Å, β = 109.10 °
Na ×2 at 0.9999 0.0986 0.7487
Na ×2 at 0.5678 0.1287 0.8464
Na ×2 at 0.3476 0.8721 0.3826
Na ×2 at 0.8686 0.1472 0.5769
Na ×2 at 0.7823 0.8807 0.3013
Na ×2 at 0.1288 0.8589 0.4200
Na ×2 at 0.6529 0.8724 0.1178
Na ×2 at 0.2181 0.1162 0.6998
Na ×2 at 0.4335 0.1298 0.6548
V ×2 at 0.6986 0.3960 0.0229
V ×2 at 0.4029 0.6460 0.7690
V ×2 at 0.4876 0.6005 0.5645
V ×2 at 0.2761 0.6015 0.6068
V ×2 at 0.0637 0.4144 0.1503
V ×2 at 0.5120 0.3988 0.4358
V ×2 at 0.9076 0.6251 0.4775
V ×2 at 0.9366 0.4107 0.3496
V ×2 at 0.5973 0.3543 0.2317
V ×2 at 0.0925 0.3877 0.5217
V ×2 at 0.1444 0.4226 0.3176
V ×2 at 0.8548 0.4172 0.1819
V ×2 at 0.3006 0.6022 0.9769
V ×2 at 0.7250 0.3991 0.3946
O ×2 at 0.4990 0.0795 0.0796
O ×2 at 0.2008 0.4680 0.0099
O ×2 at 0.7130 0.0795 0.3791
O ×2 at 0.1627 0.4620 0.6158
O ×2 at 0.6265 0.4665 0.9264
O ×2 at 0.4154 0.4610 0.9681
O ×2 at 0.4466 0.5481 0.3408
O ×2 at 0.8384 0.5327 0.3835
O ×2 at 0.8591 0.9127 0.6792
O ×2 at 0.0121 0.4743 0.9429
O ×2 at 0.1401 0.9072 0.8200
O ×2 at 0.2359 0.5463 0.3859
O ×2 at 0.2872 0.0788 0.1216
O ×2 at 0.9393 0.0861 0.3441
O ×2 at 0.7077 0.0747 0.0348
O ×2 at 0.3471 0.5492 0.1989
O ×2 at 0.5525 0.5468 0.1594
O ×2 at 0.0988 0.9284 0.0110
O ×2 at 0.9570 0.4580 0.6721
O ×2 at 0.7626 0.4586 0.6148
O ×2 at 0.9039 0.0570 0.9887
O ×2 at 0.6649 0.8837 0.7194
O ×2 at 0.1460 0.4624 0.7387
O ×2 at 0.3349 0.8827 0.7814
O ×2 at 0.3720 0.5344 0.0735
O ×2 at 0.9954 0.4597 0.5582
O ×2 at 0.0635 0.9107 0.6558
O ×2 at 0.8541 0.5302 0.2613
O ×2 at 0.6528 0.4506 0.8013
O ×2 at 0.4997 0.9211 0.9203
O ×2 at 0.0421 0.4528 0.8269
O ×2 at 0.2898 0.0770 0.4648
O ×2 at 0.5834 0.4595 0.5320
O ×2 at 0.4999 0.8144 0.7504
O ×2 at 0.7967 0.4700 0.4905
Volume 738.4 Å³ per formula unit, formation energy -3290 kcal/mol

BaLaFeO4
Space group I4mm (No. 107), 14 atoms in the conventional cell
Cell: a = 3.921 Å, c = 12.879 Å
Ba ×2 at 0.5000 0.5000 0.1444
La ×2 at 0.0000 0.0000 0.3613
Fe ×2 at 0.0000 0.0000 0.0016
O ×2 at 0.5000 0.5000 0.3398
O ×2 at 0.0000 0.0000 0.1727
O ×4 at 0.5000 0.0000 0.4901
Volume 99.0 Å³ per formula unit, formation energy -462 kcal/mol

Cu3O2F2
Space group P2_1/c (No. 14), 14 atoms in the conventional cell
Cell: a = 5.596 Å, b = 6.053 Å, c = 5.238 Å, β = 116.47 °
Cu ×2 at 0.5000 0.5000 0.0000
Cu ×4 at 0.9635 0.1163 0.2514
O ×4 at 0.8178 0.3731 0.0250
F ×4 at 0.7342 0.6220 0.3758
Volume 79.4 Å³ per formula unit, formation energy -198 kcal/mol


Crystal structures (±0.03 eV per atom)

Pb2FeNbO6
Space group Fm-3m (No. 225), 40 atoms in the conventional cell
Cell: a = 7.951 Å
Nb ×4 at 0.0000 0.0000 0.0000
Fe ×4 at 0.5000 0.5000 0.5000
Pb ×8 at 0.2500 0.2500 0.2500
O ×24 at 0.7516 0.5000 0.5000
Volume 125.7 Å³ per formula unit, formation energy -18.88 eV per formula unit
Same arrangement of atoms: Rb2AgTbCl6, K2AgYCl6, Cs2KNdCl6, Cs2LiInF6

HfMo2O8
Space group C2/c (No. 15), 44 atoms in the conventional cell
Cell: a = 11.390 Å, b = 7.885 Å, c = 7.413 Å, β = 122.20 °
Hf ×4 at 0.0000 0.9829 0.7500
Mo ×8 at 0.2161 0.2784 0.7571
O ×8 at 0.1467 0.2032 0.2879
O ×8 at 0.1529 0.1644 0.9377
O ×8 at 0.1303 0.5374 0.1644
O ×8 at 0.0925 0.8878 0.0783
Volume 140.8 Å³ per formula unit, formation energy -27.29 eV per formula unit

TbCrSe3
Space group Pnma (No. 62), 20 atoms in the conventional cell
Cell: a = 7.956 Å, b = 3.869 Å, c = 13.368 Å
Tb ×4 at 0.9050 0.2500 0.1717
Cr ×4 at 0.6599 0.2500 0.9494
Se ×4 at 0.5149 0.2500 0.1136
Se ×4 at 0.6544 0.2500 0.5067
Se ×4 at 0.8112 0.2500 0.7872
Volume 102.9 Å³ per formula unit, formation energy -7.16 eV per formula unit

Mo2TeSeS2
Space group P3m1 (No. 156), 12 atoms in the conventional cell
Cell: a = 3.266 Å, c = 35.025 Å
Te ×1 at 0.3333 0.6667 0.3383
Te ×1 at 0.3333 0.6667 0.2298
Mo ×1 at 0.3333 0.6667 0.0948
Mo ×1 at 0.3333 0.6667 0.4728
Mo ×1 at 0.6667 0.3333 0.2841
Mo ×1 at 0.6667 0.3333 0.6512
Se ×1 at 0.3333 0.6667 0.6988
Se ×1 at 0.3333 0.6667 0.6036
S ×1 at 0.6667 0.3333 0.0512
S ×1 at 0.6667 0.3333 0.4292
S ×1 at 0.6667 0.3333 0.1384
S ×1 at 0.6667 0.3333 0.5164
Volume 161.7 Å³ per formula unit, formation energy -4.09 eV per formula unit

LiSn4P3O12
Space group P2_12_12_1 (No. 19), 80 atoms in the conventional cell
Cell: a = 6.820 Å, b = 11.958 Å, c = 14.585 Å
Li ×4 at 0.8132 0.7369 0.9903
Sn ×4 at 0.9350 0.4096 0.3467
Sn ×4 at 0.8996 0.4414 0.6595
Sn ×4 at 0.8911 0.8824 0.4193
Sn ×4 at 0.8092 0.8184 0.6673
P ×4 at 0.7165 0.3840 0.0093
P ×4 at 0.9107 0.1611 0.3647
P ×4 at 0.9266 0.1812 0.6649
O ×4 at 0.7902 0.8816 0.8923
O ×4 at 0.7378 0.9047 0.1732
O ×4 at 0.8967 0.5053 0.5210
O ×4 at 0.9119 0.7019 0.4630
O ×4 at 0.7176 0.6562 0.6087
O ×4 at 0.9797 0.2246 0.7623
O ×4 at 0.9083 0.2237 0.2701
O ×4 at 0.8922 0.6388 0.8850
O ×4 at 0.9442 0.5641 0.1332
O ×4 at 0.9641 0.2599 0.4301
O ×4 at 0.8444 0.2824 0.6099
O ×4 at 0.9161 0.4027 0.9636
Volume 297.4 Å³ per formula unit, formation energy -42.07 eV per formula unit

Cu2In2O5
Space group P2/c (No. 13), 36 atoms in the conventional cell
Cell: a = 13.319 Å, b = 3.269 Å, c = 10.515 Å, β = 113.22 °
In ×4 at 0.3347 0.4574 0.2546
In ×4 at 0.1649 0.0364 0.4198
Cu ×4 at 0.9470 0.5876 0.3571
Cu ×4 at 0.4472 0.9062 0.0898
O ×2 at 0.0000 0.0490 0.7500
O ×4 at 0.5976 0.9592 0.1026
O ×4 at 0.1939 0.4765 0.8003
O ×4 at 0.9024 0.5435 0.0049
O ×4 at 0.6940 0.0422 0.8934
O ×2 at 0.5000 0.5418 0.2500
Volume 105.2 Å³ per formula unit, formation energy -12.85 eV per formula unit